# X5Pt2Sb in I4/mcm (No. 140): X = Tb, Dy, Ho, Er, Tm and Lu (computed, machine-learned potential, ±0.05 eV per atom)

compound,a (Å),c (Å),volume per formula unit (Å³),X–Pt distance (Å),formation energy from the elements (eV per formula unit)
Tb5Pt2Sb,7.782,13.272,200.9,2.92,-8.28
Dy5Pt2Sb,7.749,13.192,198.0,2.90,-8.41
Ho5Pt2Sb,7.734,13.095,195.8,2.89,-8.46
Er5Pt2Sb,7.708,13.052,193.9,2.88,-8.48
Tm5Pt2Sb,7.672,13.059,192.2,2.88,-8.45
Lu5Pt2Sb,7.577,13.048,187.3,2.87,-8.33


# Relaxed crystal structures

ScPtSn
Space group F-43m (No. 216), 12 atoms in the conventional cell
Cell: a = 6.399 Å
Sc ×4 at 0.5000 0.5000 0.0000; neighbours 4 Pt at 2.77 Å, 4 Sn at 2.77 Å
Sn ×4 at 0.2500 0.7500 0.2500; neighbours 4 Sc at 2.77 Å, 6 Pt at 3.20 Å
Pt ×4 at 0.2500 0.2500 0.2500; neighbours 4 Sc at 2.77 Å, 6 Sn at 3.20 Å
Volume 65.5 Å³ per formula unit, formation energy -0.98 eV per formula unit
Same arrangement of atoms: LiVBi, MgNiSb, LiInSi, LiCaAs

W3H12C4S2Cl9O2
Space group P2_1/c (No. 14), 128 atoms in the conventional cell
Cell: a = 9.986 Å, b = 9.131 Å, c = 23.912 Å, β = 112.98 °
H ×4 at 0.1304 0.6057 0.7518; neighbours 1 C at 1.09 Å
H ×4 at 0.5353 0.9140 0.8321; neighbours 1 C at 1.09 Å
H ×4 at 0.8090 0.4336 0.8097; neighbours 1 C at 1.09 Å
H ×4 at 0.9233 0.9470 0.2874; neighbours 1 C at 1.09 Å
H ×4 at 0.9984 0.6956 0.6883; neighbours 1 C at 1.09 Å
H ×4 at 0.4919 0.4561 0.2730; neighbours 1 C at 1.09 Å
H ×4 at 0.4354 0.8554 0.7548; neighbours 1 C at 1.09 Å
H ×4 at 0.0944 0.9145 0.0575; neighbours 1 C at 1.09 Å
H ×4 at 0.9888 0.4995 0.6959; neighbours 1 C at 1.09 Å
H ×4 at 0.2358 0.3752 0.2064; neighbours 1 C at 1.09 Å
H ×4 at 0.9927 0.2864 0.4112; neighbours 1 C at 1.09 Å
H ×4 at 0.0457 0.4762 0.4198; neighbours 1 C at 1.09 Å
W ×4 at 0.3112 0.8905 0.4804; neighbours 5 Cl at 2.37–2.40 Å, 4 W at 2.85–2.89 Å
W ×4 at 0.4318 0.0672 0.4115; neighbours 5 Cl at 2.37 Å, 4 W at 2.87–2.89 Å
W ×4 at 0.5915 0.6807 0.9800; neighbours 5 Cl at 2.37–2.40 Å, 4 W at 2.85–2.89 Å
C ×4 at 0.1873 0.0281 0.7176; neighbours 3 H at 1.09 Å, 1 S at 1.80 Å
C ×4 at 0.4552 0.9440 0.7876; neighbours 3 H at 1.09 Å, 1 S at 1.79 Å
C ×4 at 0.0439 0.8992 0.0900; neighbours 3 H at 1.09 Å, 1 S at 1.79 Å
C ×4 at 0.9399 0.4053 0.2960; neighbours 3 H at 1.09 Å, 1 S at 1.79 Å
S ×4 at 0.2884 0.9828 0.7960; neighbours 1 O at 1.50 Å, 2 C at 1.79 Å
S ×4 at 0.8222 0.0666 0.8355; neighbours 1 O at 1.50 Å, 2 C at 1.79 Å
Cl ×4 at 0.6139 0.1638 0.0460; neighbours 2 W at 2.37 Å
Cl ×4 at 0.1740 0.0815 0.5009; neighbours 2 W at 2.38 Å
Cl ×4 at 0.3500 0.3589 0.8078; neighbours 1 W at 2.38 Å
Cl ×4 at 0.6417 0.2046 0.4214; neighbours 2 W at 2.37 Å
Cl ×4 at 0.6835 0.7117 0.5786; neighbours 2 W at 2.38 Å
Cl ×4 at 0.5285 0.8686 0.3753; neighbours 2 W at 2.37 Å
Cl ×4 at 0.0858 0.7610 0.4556; neighbours 1 W at 2.40 Å
Cl ×4 at 0.7988 0.4506 0.1242; neighbours 2 W at 2.37 Å
Cl ×4 at 0.3022 0.3957 0.5438; neighbours 1 W at 2.40 Å
O ×4 at 0.2801 0.6942 0.6791; neighbours 1 S at 1.50 Å
O ×4 at 0.7719 0.1591 0.1924; neighbours 1 S at 1.50 Å
Volume 501.8 Å³ per formula unit, formation energy -16.49 eV per formula unit

Cs2AgYBr6
Space group Fm-3m (No. 225), 40 atoms in the conventional cell
Cell: a = 11.126 Å
Cs ×8 at 0.2500 0.7500 0.7500; neighbours 12 Br at 3.93 Å
Y ×4 at 0.0000 0.0000 0.0000; neighbours 6 Br at 2.76 Å
Ag ×4 at 0.5000 0.5000 0.5000; neighbours 6 Br at 2.81 Å
Br ×24 at 0.7523 0.5000 0.5000; neighbours 1 Y at 2.76 Å, 1 Ag at 2.81 Å, 4 Cs at 3.93 Å
Volume 344.3 Å³ per formula unit, formation energy -18.49 eV per formula unit
Same arrangement of atoms: Sr2GaOsO6, Rb2CuBiCl6, Eu2YVO6, TbEu2VO6


# Crystal structures of ScPt2Cd (±3 kJ/mol)

1) P4/mmm, 67.0 Å³ per formula unit, energy above the lowest 10.6 kJ/mol; a = 4.218 Å, c = 3.765 Å
   Sc (0.000, 0.000, 0.000): 8 Pt at 2.83 Å, 4 Cd at 2.98 Å, 6 Sc at 3.76–4.22 Å
   Cd (0.500, 0.500, 0.000): 8 Pt at 2.83 Å, 4 Sc at 2.98 Å
   Pt (0.000, 0.500, 0.500): 4 Cd at 2.83 Å, 4 Sc at 2.83 Å, 4 Pt at 2.98 Å

2) Fm-3m, 67.6 Å³ per formula unit, energy above the lowest 0.0 kJ/mol; a = 6.467 Å
   Sc (0.000, 0.000, 0.000): 8 Pt at 2.80 Å, 6 Cd at 3.23 Å
   Cd (0.500, 0.000, 0.000): 8 Pt at 2.80 Å, 6 Sc at 3.23 Å
   Pt (0.250, 0.750, 0.250): 4 Cd at 2.80 Å, 4 Sc at 2.80 Å, 6 Pt at 3.23 Å


# Mixtures of solids and their lowest-energy products at 0 K

5 PtSe2 + 6 Pd → 6 PdSe + Pt5Se4   -31 ± 19 kcal/mol
12 Sb2Te3 + 24 Tl → 8 Sb + Tl9SbTe6 + 15 TlSbTe2   -198 ± 40 kcal/mol
WCl6 + CCl3: no products of lower energy found
PbS + PtS2: no products of lower energy found
CoI2 + Pb → Co + PbI2   -21 ± 1.8 kcal/mol
Rh2Se3 + Tm2Se3: no products of lower energy found
NbBr5 + MnBr2: no products of lower energy found
FeCl2 + Eu → Fe + EuCl2   -115 ± 1.8 kcal/mol


3 PtSe2 + 4 Pm ⟶ 3 Pt + 2 Pm2Se3   -434 ± 11 kcal/mol
3 CdCl2 + 2 Ac ⟶ 3 Cd + 2 AcCl3   -247 ± 5 kcal/mol
6 TlCl + WCl6 ⟶ 2 Tl2Cl3 + Tl2WCl6   -17 ± 3 kcal/mol


# Median bond lengths in relaxed crystals

bond: Pt–Se, Pt–Se
neighbours: 4, 6
average length, median (Å): 2.46, 2.50
average length, middle 80% (Å): 2.44–2.48, 2.50–2.53
crystals: 17, 9
example: Pt3Ta2Se8, HgPt2Se3


# Numbers of Se neighbours of Pt, 37 sites with Se alone

{"neighbours": "4", "share": "57%"}
{"neighbours": "6", "share": "27%"}
{"neighbours": "3", "share": "8%"}
{"neighbours": "2", "share": "5%"}
{"neighbours": "5", "share": "3%"}


# Mixtures of solids and their lowest-energy products at 0 K

3 PtSe2 + 4 Sm -> 3 Pt + 2 Sm2Se3   -1759 ± 50 kJ/mol
ZnTe + In: no products of lower energy found
K2S + Pu -> 2 K + PuS   -51 ± 30 kJ/mol
2 TmI3 + Th -> ThI2 + 2 TmI2   -151 ± 17 kJ/mol
SrO + Cs2O: no products of lower energy found
Gd2Se3 + Al: no products of lower energy found
HgI2 + Zn -> Hg + ZnI2   -112 ± 8 kJ/mol
SmI3 + ScI3: no products of lower energy found
CrF3 + W: no products of lower energy found
NbI5 + BeI2: no products of lower energy found